## Relaxed crystal structures (calculated, ±0.05 eV/atom)

Na2Mo15Se19
Space group C2/c (No. 15), 144 atoms in the conventional cell
Cell: a = 16.597 Å, b = 9.489 Å, c = 20.241 Å, β = 105.74 °
Na ×8 at 0.6461 0.7473 0.6835; neighbours 7 Se at 3.01–3.56 Å
Mo ×8 at 0.6556 0.6541 0.9411; neighbours 5 Se at 2.52–2.60 Å, 4 Mo at 2.65–2.77 Å
Mo ×8 at 0.7209 0.9089 0.9421; neighbours 5 Se at 2.54–2.60 Å, 4 Mo at 2.65–2.76 Å
Mo ×8 at 0.3161 0.1849 0.9405; neighbours 5 Se at 2.52–2.60 Å, 4 Mo at 2.65–2.77 Å
Mo ×8 at 0.4560 0.6809 0.3670; neighbours 5 Se at 2.53–2.71 Å, 4 Mo at 2.63–2.81 Å
Mo ×8 at 0.5457 0.9100 0.3668; neighbours 5 Se at 2.53–2.71 Å, 4 Mo at 2.63–2.80 Å
Mo ×8 at 0.6146 0.6597 0.3669; neighbours 5 Se at 2.53–2.71 Å, 4 Mo at 2.64–2.80 Å
Mo ×4 at 0.5000 0.5874 0.2500; neighbours 4 Se at 2.54–2.59 Å, 6 Mo at 2.67–2.81 Å
Mo ×8 at 0.4196 0.8313 0.2500; neighbours 4 Se at 2.54–2.59 Å, 6 Mo at 2.67–2.80 Å
Se ×8 at 0.5695 0.8755 0.9528; neighbours 4 Mo at 2.52–2.64 Å
Se ×8 at 0.3792 0.4350 0.9518; neighbours 4 Mo at 2.54–2.64 Å
Se ×8 at 0.2539 0.9386 0.9510; neighbours 4 Mo at 2.54–2.64 Å
Se ×8 at 0.5180 0.4358 0.3566; neighbours 4 Mo at 2.54–2.64 Å, 1 Na at 3.14 Å
Se ×8 at 0.3882 0.9344 0.3561; neighbours 4 Mo at 2.54–2.64 Å, 1 Na at 3.14 Å
Se ×8 at 0.6998 0.8816 0.3560; neighbours 4 Mo at 2.54–2.64 Å, 1 Na at 3.13 Å
Se ×4 at 0.5000 0.0646 0.2500; neighbours 4 Mo at 2.59–2.71 Å, 2 Na at 3.56 Å
Se ×8 at 0.6559 0.5926 0.2499; neighbours 4 Mo at 2.59–2.71 Å, 2 Na at 3.48–3.54 Å
Se ×8 at 0.6967 0.7469 0.8380; neighbours 3 Mo at 2.52–2.55 Å, 1 Na at 3.01 Å
Se ×8 at 0.5732 0.7500 0.4704; neighbours 3 Mo at 2.53 Å
Volume 767.0 Å³ per formula unit, formation energy -0.632 eV/atom

LiSrB3S6
Space group Cc (No. 9), 44 atoms in the conventional cell
Cell: a = 14.890 Å, b = 8.673 Å, c = 7.764 Å, β = 116.83 °
Sr ×4 at 0.2405 0.6213 0.9754; neighbours 9 S at 2.99–3.49 Å
Li ×4 at 0.9025 0.6084 0.9366; neighbours 4 S at 2.45–2.54 Å
B ×4 at 0.4791 0.5076 0.9405; neighbours 3 S at 1.79–1.82 Å
B ×4 at 0.7013 0.5399 0.0425; neighbours 3 S at 1.77–1.83 Å
B ×4 at 0.0740 0.3224 0.0251; neighbours 3 S at 1.78–1.83 Å
S ×4 at 0.0783 0.4806 0.5923; neighbours 1 B at 1.78 Å, 1 Li at 2.46 Å, 2 Sr at 3.07–3.11 Å
S ×4 at 0.5962 0.4101 0.9887; neighbours 2 B at 1.82 Å, 1 Sr at 3.33 Å
S ×4 at 0.8155 0.5487 0.5771; neighbours 1 B at 1.77 Å, 2 Li at 2.45–2.54 Å, 1 Sr at 3.04 Å
S ×4 at 0.1974 0.2489 0.0684; neighbours 2 B at 1.83 Å, 2 Sr at 3.14–3.43 Å
S ×4 at 0.3723 0.6084 0.4021; neighbours 1 B at 1.79 Å, 1 Li at 2.49 Å, 2 Sr at 2.99–3.03 Å
S ×4 at 0.9577 0.2140 0.9328; neighbours 2 B at 1.81 Å, 1 Sr at 3.49 Å
Volume 223.7 Å³ per formula unit, formation energy -1.065 eV/atom

AuTl2
Space group I4/mcm (No. 140), 12 atoms in the conventional cell
Cell: a = 7.051 Å, c = 5.587 Å
Tl ×8 at 0.1537 0.6537 0.5000; neighbours 4 Au at 3.01 Å, 7 Tl at 3.07–3.54 Å
Au ×4 at 0.5000 0.5000 0.2500; neighbours 2 Au at 2.79 Å, 8 Tl at 3.01 Å
Volume 69.4 Å³ per formula unit, formation energy -0.007 eV/atom

Er2AgAu
Space group Fm-3m (No. 225), 16 atoms in the conventional cell
Cell: a = 7.069 Å
Er ×8 at 0.2500 0.2500 0.7500; neighbours 4 Au at 3.06 Å, 4 Ag at 3.06 Å, 6 Er at 3.53 Å
Ag ×4 at 0.5000 0.0000 0.0000; neighbours 8 Er at 3.06 Å
Au ×4 at 0.5000 0.0000 0.5000; neighbours 8 Er at 3.06 Å
Volume 88.3 Å³ per formula unit, formation energy -0.587 eV/atom
Same arrangement of atoms: Sr2PtZn, MgPm2Ge, Ir2ZnSi, Na2HgTe

NiH16C2N6S3O7
Space group P2_1/m (No. 11), 70 atoms in the conventional cell
Cell: a = 6.365 Å, b = 16.221 Å, c = 6.818 Å, β = 99.77 °
Ni ×2 at 0.0000 0.5000 0.5000; neighbours 2 N at 1.90 Å, 2 S at 2.16 Å
H ×4 at 0.9439 0.6486 0.4586; neighbours 1 N at 1.03 Å
H ×4 at 0.8274 0.6142 0.6423; neighbours 1 N at 1.03 Å
H ×4 at 0.5648 0.6581 0.3651; neighbours 1 N at 1.03 Å
H ×4 at 0.2816 0.5849 0.1758; neighbours 1 N at 1.02 Å
H ×4 at 0.3190 0.4797 0.1242; neighbours 1 N at 1.02 Å
H ×2 at 0.6683 0.2500 0.2751; neighbours 1 O at 0.98 Å
H ×2 at 0.6474 0.2500 0.0460; neighbours 1 O at 0.96 Å
H ×4 at 0.1231 0.3465 0.0069; neighbours 1 O at 0.97 Å
H ×4 at 0.3556 0.3290 0.1171; neighbours 1 O at 0.97 Å
C ×4 at 0.5721 0.5351 0.2873; neighbours 2 N at 1.32 Å, 1 S at 1.72 Å
S ×4 at 0.7251 0.4472 0.3125; neighbours 1 C at 1.72 Å, 1 Ni at 2.16 Å
S ×2 at 0.8143 0.2500 0.7058; neighbours 4 O at 1.47 Å
N ×4 at 0.8517 0.6018 0.4991; neighbours 2 H at 1.03 Å, 1 N at 1.41 Å, 1 Ni at 1.90 Å
N ×4 at 0.6518 0.6044 0.3726; neighbours 1 H at 1.03 Å, 1 C at 1.33 Å, 1 N at 1.41 Å
N ×4 at 0.3776 0.5342 0.1836; neighbours 2 H at 1.02 Å, 1 C at 1.32 Å
O ×2 at 0.8843 0.2500 0.5099; neighbours 1 S at 1.48 Å
O ×2 at 0.5780 0.2500 0.6782; neighbours 1 S at 1.48 Å
O ×4 at 0.8950 0.3245 0.8175; neighbours 1 S at 1.47 Å
O ×2 at 0.5647 0.2500 0.1521; neighbours 2 H at 0.96 Å
O ×4 at 0.2365 0.3673 0.1091; neighbours 2 H at 0.97 Å
Volume 346.9 Å³ per formula unit, formation energy -0.624 eV/atom

Li3ZrN2
Space group Ia-3 (No. 206), 96 atoms in the conventional cell
Cell: a = 10.073 Å
Li ×48 at 0.6035 0.6645 0.8974; neighbours 3 N at 2.03–2.21 Å
Zr ×16 at 0.6215 0.6215 0.6215; neighbours 4 N at 2.12–2.15 Å
N ×8 at 0.0000 0.0000 0.0000; neighbours 2 Zr at 2.12 Å, 6 Li at 2.21 Å
N ×24 at 0.7500 0.7418 0.5000; neighbours 4 Li at 2.03–2.07 Å, 2 Zr at 2.15 Å
Volume 63.9 Å³ per formula unit, formation energy -0.832 eV/atom
Same arrangement of atoms: Li3YN2